# Crystal structures (calculated, ±0.05 eV per atom)

Dy2Ge2O7
Space group C2/m (No. 12), 22 atoms in the conventional cell
Cell: a = 7.025 Å, b = 9.106 Å, c = 4.922 Å, β = 101.77 °
Dy ×4 at 0.0000 0.1955 0.5000
Ge ×4 at 0.7281 0.0000 0.9122
O ×8 at 0.7406 0.8425 0.7152
O ×4 at 0.8957 0.0000 0.2250
O ×2 at 0.0000 0.5000 0.0000
Volume 154.1 Å³ per formula unit, formation energy -32.38 eV per formula unit

---

Fe6H23P4O21
Space group P1 (No. 1), 108 atoms in the conventional cell
Cell: a = 5.314 Å, b = 10.906 Å, c = 19.046 Å, α = 93.78 °, β = 90.04 °, γ = 103.99 °
Fe: neighbours 4 to 6 O at 1.86–2.54 Å, 0 to 2 H at 1.59 Å
P: neighbours 4 O at 1.49–1.63 Å
H: neighbours 0 to 1 O at 0.97–0.99 Å, 0 to 1 Fe at 1.59 Å, 0 to 1 H at 0.74 Å
O: neighbours 0 to 1 H at 0.97–0.99 Å, 0 to 3 Fe at 1.86–2.54 Å, 0 to 1 P at 1.49–1.63 Å
Volume 534.3 Å³ per formula unit, formation energy -65.84 eV per formula unit

---

MnRuAs
Space group Pm (No. 6), 9 atoms in the conventional cell
Cell: a = 6.604 Å, b = 3.025 Å, c = 6.869 Å, β = 98.85 °
Mn ×1 at 0.3573 0.5000 0.0201
Mn ×1 at 0.6566 0.5000 0.7596
Mn ×1 at 0.0411 0.5000 0.2358
As ×1 at 0.2564 0.5000 0.6312
As ×1 at 0.6730 0.5000 0.3795
As ×1 at 0.9936 0.0000 0.9214
Ru ×1 at 0.6985 0.0000 0.1097
Ru ×1 at 0.3753 0.0000 0.3874
Ru ×1 at 0.9481 0.0000 0.5553
Volume 45.2 Å³ per formula unit, formation energy -0.52 eV per formula unit

---

Rb2MgNd2W4O16
Space group C2 (No. 5), 50 atoms in the conventional cell
Cell: a = 10.517 Å, b = 11.280 Å, c = 7.375 Å, β = 131.16 °
Rb ×2 at 0.5000 0.2408 0.0000
Rb ×2 at 0.5000 0.7240 0.5000
Nd ×2 at 0.5000 0.7548 0.0000
Nd ×2 at 0.5000 0.2690 0.5000
Mg ×2 at 0.5000 0.4855 0.0000
W ×4 at 0.7041 0.9927 0.9676
W ×4 at 0.7096 0.0117 0.4704
O ×4 at 0.4685 0.1007 0.2714
O ×4 at 0.1143 0.0916 0.9234
O ×4 at 0.2353 0.8447 0.8866
O ×4 at 0.2284 0.1583 0.3860
O ×4 at 0.7037 0.0543 0.2112
O ×4 at 0.5289 0.9008 0.2461
O ×4 at 0.1061 0.9150 0.3944
O ×4 at 0.2618 0.9386 0.2522
Volume 329.4 Å³ per formula unit, formation energy -64.41 eV per formula unit

---

LiCuCO3
Space group P1 (No. 1), 54 atoms in the conventional cell
Cell: a = 2.999 Å, b = 14.217 Å, c = 14.225 Å, α = 119.98 °, β = 90.23 °, γ = 91.10 °
Li ×1 at 0.4944 0.1191 0.9094
Li ×1 at 0.4903 0.4338 0.8819
Li ×1 at 0.4601 0.1183 0.5530
Li ×1 at 0.4962 0.7893 0.8808
Li ×1 at 0.5597 0.4483 0.5667
Li ×1 at 0.5394 0.7505 0.5468
Li ×1 at 0.5279 0.0918 0.2114
Li ×1 at 0.4947 0.4544 0.2049
Li ×1 at 0.4446 0.7953 0.2498
Cu ×1 at 0.9897 0.2060 0.7679
Cu ×1 at 0.9643 0.5615 0.7937
Cu ×1 at 0.9507 0.8905 0.7714
Cu ×1 at 0.0336 0.2326 0.4396
Cu ×1 at 0.1284 0.5411 0.4388
Cu ×1 at 0.8718 0.8982 0.4589
Cu ×1 at 0.0495 0.2294 0.1204
Cu ×1 at 0.0652 0.5607 0.1018
Cu ×1 at 0.0510 0.8804 0.1101
C ×1 at 0.9803 0.3330 0.9927
C ×1 at 0.0067 0.3335 0.6671
C ×1 at 0.0370 0.6598 0.6670
C ×1 at 0.9775 0.0076 0.3409
C ×1 at 0.5192 0.9897 0.6692
C ×1 at 0.5003 0.3323 0.3223
C ×1 at 0.9871 0.6666 0.3339
C ×1 at 0.0036 0.0001 0.0007
C ×1 at 0.4549 0.6784 0.0105
O ×1 at 0.9954 0.0807 0.9839
O ×1 at 0.9879 0.4110 0.9713
O ×1 at 0.9684 0.2334 0.9147
O ×1 at 0.4287 0.0713 0.6589
O ×1 at 0.5396 0.5863 0.9292
O ×1 at 0.9705 0.4111 0.7652
O ×1 at 0.9918 0.2345 0.6460
O ×1 at 0.0011 0.9026 0.9202
O ×1 at 0.9439 0.0289 0.4399
O ×1 at 0.9911 0.6805 0.7658
O ×1 at 0.0575 0.3547 0.5900
O ×1 at 0.0346 0.0855 0.3201
O ×1 at 0.0452 0.7376 0.6464
O ×1 at 0.0735 0.5610 0.5895
O ×1 at 0.5100 0.9974 0.7636
O ×1 at 0.5897 0.3421 0.4144
O ×1 at 0.3974 0.4153 0.3140
O ×1 at 0.6241 0.8988 0.5867
O ×1 at 0.0143 0.0171 0.0983
O ×1 at 0.5091 0.2382 0.2355
O ×1 at 0.0203 0.6778 0.4291
O ×1 at 0.9400 0.7503 0.3229
O ×1 at 0.0009 0.5715 0.2495
O ×1 at 0.9852 0.3544 0.0914
O ×1 at 0.9548 0.9091 0.2633
O ×1 at 0.3434 0.6873 0.1018
O ×1 at 0.4774 0.7649 0.0025
Volume 58.4 Å³ per formula unit, formation energy -9.21 eV per formula unit

---

LiCrPO4
Space group Pna2_1 (No. 33), 56 atoms in the conventional cell
Cell: a = 8.016 Å, b = 16.493 Å, c = 4.953 Å
Li ×4 at 0.0355 0.4489 0.9491
Li ×4 at 0.1319 0.8608 0.4665
Cr ×4 at 0.1449 0.2487 0.5188
Cr ×4 at 0.1466 0.0532 0.4746
P ×4 at 0.2372 0.1746 0.9460
P ×4 at 0.2451 0.4336 0.4401
O ×4 at 0.0933 0.1462 0.7462
O ×4 at 0.0795 0.4600 0.3277
O ×4 at 0.1093 0.9740 0.7814
O ×4 at 0.1014 0.6361 0.3756
O ×4 at 0.1728 0.1572 0.2341
O ×4 at 0.2622 0.4540 0.7459
O ×4 at 0.2365 0.2666 0.8950
O ×4 at 0.2274 0.8425 0.8902
Volume 81.8 Å³ per formula unit, formation energy -16.63 eV per formula unit